## Crystal structures of Li2Al2HSi4O14 (computed, ±4 kcal/mol)

1) P1, 284.1 Å³ per formula unit, energy above the lowest 0.0 kcal/mol
   Li: 4 O at 1.94–2.29 Å
   Al: 4 O at 1.71–1.76 Å
   Si: 4 O at 1.58–1.63 Å
   H: 1 O at 1.00 Å
   O: 0 to 2 Si at 1.58–1.63 Å, 0 to 1 Al at 1.71–1.76 Å, 0 to 1 Li at 1.94–2.29 Å, 0 to 1 O at 1.33 Å, 0 to 1 H at 1.00 Å
2) P1, 293.5 Å³ per formula unit, energy above the lowest 64.4 kcal/mol
   Li: 4 O at 1.89–2.15 Å
   Al: 4 O at 1.71–1.76 Å
   Si: 4 O at 1.58–1.62 Å
   H: 1 O at 0.99 Å
   O: 0 to 2 Si at 1.58–1.62 Å, 0 to 1 Al at 1.71–1.76 Å, 0 to 1 Li at 1.89–2.15 Å, 0 to 1 H at 0.99 Å